# Crystal structures (calculated, ±6 kJ/mol per atom)

### UH12N2O8
Space group P-1 (No. 2), 23 atoms in the conventional cell
Cell: a = 5.583 Å, b = 5.924 Å, c = 6.251 Å, α = 105.01 °, β = 90.73 °, γ = 96.42 °
U ×1 at 0.5000 0.5000 0.5000; neighbours 6 O at 1.82–2.47 Å, 2 N at 2.41 Å
H ×2 at 0.2828 0.6100 0.9509; neighbours 1 O at 0.99 Å
H ×2 at 0.2017 0.7883 0.8277; neighbours 1 O at 0.99 Å
H ×2 at 0.0541 0.6383 0.3039; neighbours 1 N at 1.02 Å
H ×2 at 0.2262 0.8979 0.3966; neighbours 1 N at 1.02 Å
H ×2 at 0.3527 0.1655 0.8492; neighbours 1 O at 0.98 Å
H ×2 at 0.2125 0.1383 0.0533; neighbours 1 O at 0.97 Å
N ×2 at 0.7793 0.2803 0.6346; neighbours 2 H at 1.02 Å, 1 O at 1.41 Å, 1 U at 2.41 Å
O ×2 at 0.7023 0.7688 0.6138; neighbours 1 U at 1.82 Å
O ×2 at 0.6073 0.3586 0.7924; neighbours 1 N at 1.41 Å, 1 U at 2.30 Å
O ×2 at 0.7758 0.3794 0.1958; neighbours 2 H at 0.99 Å, 1 U at 2.47 Å
O ×2 at 0.7933 0.9148 0.1070; neighbours 2 H at 0.97 Å
Volume 198.2 Å³ per formula unit, formation energy -2599 kJ/mol

### Li2Fe2Mo3O12
Space group Pc (No. 7), 76 atoms in the conventional cell
Cell: a = 10.505 Å, b = 5.126 Å, c = 20.474 Å, β = 120.83 °
Li ×2 at 0.5520 0.5048 0.8004; neighbours 6 O at 2.12–2.23 Å
Li ×2 at 0.4388 0.0048 0.6969; neighbours 6 O at 2.09–2.28 Å
Li ×2 at 0.1087 0.9961 0.5302; neighbours 6 O at 2.05–2.26 Å
Li ×2 at 0.0017 0.6419 0.7511; neighbours 6 O at 2.06–2.13 Å
Fe ×2 at 0.9007 0.4979 0.9720; neighbours 6 O at 2.02–2.15 Å
Fe ×2 at 0.5482 0.4978 0.4716; neighbours 6 O at 2.01–2.18 Å
Fe ×2 at 0.4507 0.0036 0.0285; neighbours 6 O at 2.01–2.19 Å
Fe ×2 at 0.0015 0.1426 0.7499; neighbours 6 O at 2.04–2.11 Å
Mo ×2 at 0.1824 0.4776 0.6564; neighbours 4 O at 1.75–1.80 Å
Mo ×2 at 0.8147 0.9672 0.8427; neighbours 4 O at 1.74–1.80 Å
Mo ×2 at 0.3735 0.0333 0.3430; neighbours 4 O at 1.73–1.81 Å
Mo ×2 at 0.6286 0.5364 0.1574; neighbours 4 O at 1.73–1.81 Å
Mo ×2 at 0.8097 0.9680 0.5579; neighbours 4 O at 1.75–1.81 Å
Mo ×2 at 0.1917 0.4725 0.9423; neighbours 4 O at 1.76–1.79 Å
O ×2 at 0.0889 0.3896 0.7053; neighbours 1 Mo at 1.78 Å, 1 Fe at 2.04 Å, 1 Li at 2.07 Å
O ×2 at 0.9116 0.8956 0.7945; neighbours 1 Mo at 1.78 Å, 1 Fe at 2.05 Å, 1 Li at 2.06 Å
O ×2 at 0.1825 0.1071 0.2959; neighbours 1 Mo at 1.76 Å, 1 Fe at 2.07 Å, 1 Li at 2.08 Å
O ×2 at 0.8188 0.6128 0.2050; neighbours 1 Mo at 1.76 Å, 1 Fe at 2.07 Å, 1 Li at 2.10 Å
O ×2 at 0.3346 0.6775 0.7141; neighbours 1 Mo at 1.75 Å, 2 Li at 2.13–2.23 Å
O ×2 at 0.6613 0.1607 0.7853; neighbours 1 Mo at 1.74 Å, 2 Li at 2.21–2.24 Å
O ×2 at 0.4125 0.8310 0.2879; neighbours 1 Mo at 1.73 Å, 2 Li at 2.19 Å
O ×2 at 0.5897 0.3392 0.2135; neighbours 1 Mo at 1.73 Å, 2 Li at 2.16–2.28 Å
O ×2 at 0.7453 0.6875 0.4955; neighbours 1 Mo at 1.81 Å, 2 Fe at 2.11–2.15 Å
O ×2 at 0.2568 0.1980 0.0045; neighbours 1 Mo at 1.78 Å, 1 Fe at 2.09 Å, 1 Li at 2.13 Å
O ×2 at 0.0596 0.6662 0.5735; neighbours 1 Mo at 1.80 Å, 1 Fe at 2.06 Å, 1 Li at 2.09 Å
O ×2 at 0.9300 0.1606 0.9233; neighbours 1 Mo at 1.77 Å, 1 Fe at 2.10 Å, 1 Li at 2.18 Å
O ×2 at 0.4202 0.8407 0.4262; neighbours 1 Mo at 1.81 Å, 2 Fe at 2.11 Å
O ×2 at 0.5831 0.3435 0.0742; neighbours 1 Mo at 1.81 Å, 2 Fe at 2.10–2.12 Å
O ×2 at 0.9062 0.8894 0.6551; neighbours 1 Mo at 1.76 Å, 1 Li at 2.11 Å, 1 Fe at 2.11 Å
O ×2 at 0.0959 0.3834 0.8459; neighbours 1 Mo at 1.76 Å, 1 Fe at 2.09 Å, 1 Li at 2.13 Å
O ×2 at 0.6526 0.1614 0.5383; neighbours 1 Mo at 1.78 Å, 2 Fe at 2.12–2.19 Å
O ×2 at 0.3483 0.6688 0.9614; neighbours 1 Mo at 1.79 Å, 2 Fe at 2.12–2.18 Å
O ×2 at 0.0776 0.3341 0.4622; neighbours 1 Mo at 1.76 Å, 1 Li at 2.14 Å, 1 Fe at 2.15 Å
O ×2 at 0.9184 0.8309 0.0371; neighbours 1 Mo at 1.75 Å, 1 Fe at 2.11 Å, 1 Li at 2.26 Å
O ×2 at 0.2408 0.2033 0.6278; neighbours 1 Mo at 1.75 Å, 2 Li at 2.05–2.09 Å
O ×2 at 0.7609 0.6802 0.8733; neighbours 1 Mo at 1.80 Å, 1 Fe at 2.02 Å, 1 Li at 2.12 Å
O ×2 at 0.4900 0.3166 0.3733; neighbours 1 Mo at 1.79 Å, 1 Fe at 2.01 Å, 1 Li at 2.12 Å
O ×2 at 0.5118 0.8187 0.1267; neighbours 1 Mo at 1.79 Å, 1 Fe at 2.01 Å, 1 Li at 2.15 Å
Volume 236.7 Å³ per formula unit, formation energy -3685 kJ/mol

### V2O5
Space group P1 (No. 1), 105 atoms in the conventional cell
Cell: a = 11.149 Å, b = 11.649 Å, c = 11.997 Å, α = 87.14 °, β = 87.14 °, γ = 86.24 °
V: neighbours 4 to 6 O at 1.57–2.26 Å, 0 to 2 V at 2.71–2.84 Å
O: neighbours 1 to 3 V at 1.57–2.26 Å, 0 to 1 O at 1.44 Å
Volume 103.4 Å³ per formula unit, formation energy -1475 kJ/mol

### LiCeSn2
Space group Cmcm (No. 63), 16 atoms in the conventional cell
Cell: a = 4.494 Å, b = 18.995 Å, c = 4.452 Å
Li ×4 at 0.5000 0.3249 0.7500; neighbours 5 Sn at 2.49–2.66 Å, 4 Ce at 3.43 Å
Ce ×4 at 0.0000 0.3942 0.2500; neighbours 10 Sn at 3.37–3.62 Å, 4 Li at 3.43 Å, 6 Ce at 4.45–4.59 Å
Sn ×4 at 0.5000 0.2496 0.2500; neighbours 4 Li at 2.65 Å, 4 Sn at 3.16 Å, 4 Ce at 3.52–3.55 Å
Sn ×4 at 0.5000 0.4561 0.7500; neighbours 1 Li at 2.49 Å, 2 Sn at 2.78 Å, 6 Ce at 3.37–3.62 Å
Volume 95.0 Å³ per formula unit, formation energy -268 kJ/mol